## Crystal structures (calculated, machine-learned potential, ±0.05 eV/atom)

### Hf8MnTe6
Space group Pmmn (No. 59), 30 atoms in the conventional cell, origin choice 2
Cell: a = 3.725 Å, b = 25.823 Å, c = 7.556 Å
Hf ×2 at 0.7500 0.7500 0.0746; neighbours 2 Mn at 2.70 Å, 2 Te at 2.96 Å, 10 Hf at 3.13–3.72 Å
Hf ×4 at 0.2500 0.0510 0.0590; neighbours 5 Te at 2.84 Å, 7 Hf at 3.28–3.72 Å
Hf ×4 at 0.7500 0.3499 0.9443; neighbours 4 Te at 2.93–3.09 Å, 1 Mn at 3.15 Å, 9 Hf at 3.15–3.96 Å
Hf ×4 at 0.2500 0.3195 0.2648; neighbours 2 Mn at 2.66 Å, 3 Te at 2.93 Å, 9 Hf at 3.13–3.72 Å
Hf ×2 at 0.7500 0.2500 0.5465; neighbours 1 Mn at 2.74 Å, 4 Te at 2.93 Å, 10 Hf at 3.35–3.96 Å
Mn ×2 at 0.2500 0.7500 0.8164; neighbours 9 Hf at 2.66–3.15 Å, 2 Mn at 3.72 Å
Te ×4 at 0.7500 0.0929 0.3038; neighbours 5 Hf at 2.84–3.09 Å
Te ×4 at 0.2500 0.5478 0.2255; neighbours 4 Hf at 2.84–2.94 Å
Te ×4 at 0.2500 0.3319 0.6507; neighbours 6 Hf at 2.93–2.96 Å
Volume 363.4 Å³ per formula unit, formation energy -0.740 eV/atom

### HfMo2
Space group Fd-3m (No. 227), 24 atoms in the conventional cell, origin choice 2
Cell: a = 7.532 Å
Hf ×8 at 0.3750 0.3750 0.3750; neighbours 12 Mo at 3.12 Å, 4 Hf at 3.26 Å
Mo ×16 at 0.5000 0.0000 0.5000; neighbours 6 Mo at 2.66 Å, 6 Hf at 3.12 Å
Volume 53.4 Å³ per formula unit, formation energy -0.157 eV/atom

### Hf4Mo
Space group P-1 (No. 2), 10 atoms in the conventional cell
Cell: a = 5.607 Å, b = 5.829 Å, c = 7.462 Å, α = 80.40 °, β = 72.95 °, γ = 62.71 °
Hf ×2 at 0.1923 0.6302 0.2427; neighbours 3 Mo at 2.72–3.31 Å, 12 Hf at 3.01–4.23 Å
Hf ×2 at 0.7705 0.1730 0.1862; neighbours 3 Mo at 2.83–3.87 Å, 11 Hf at 3.01–3.40 Å
Hf ×2 at 0.2856 0.2660 0.9600; neighbours 2 Mo at 2.81–3.90 Å, 12 Hf at 3.01–4.12 Å
Hf ×2 at 0.2507 0.0601 0.3991; neighbours 4 Mo at 2.92–3.52 Å, 10 Hf at 3.10–3.30 Å
Mo ×2 at 0.7094 0.5490 0.4137; neighbours 2 Mo at 2.59–3.62 Å, 12 Hf at 2.72–3.90 Å
Volume 103.5 Å³ per formula unit, formation energy 0.006 eV/atom